## Relaxed crystal structures (calculated, ±5 kJ/mol per atom)

### SbN
Space group Pca2_1 (No. 29), 8 atoms in the conventional cell
Cell: a = 5.309 Å, b = 5.647 Å, c = 4.984 Å
Sb ×4 at 0.0331 0.2900 0.1688
N ×4 at 0.1035 0.3784 0.5643
Volume 37.4 Å³ per formula unit, formation energy 72 kJ/mol

---

### KAlCl4
Space group P2_1/c (No. 14), 24 atoms in the conventional cell
Cell: a = 7.187 Å, b = 9.718 Å, c = 11.905 Å, β = 127.01 °
K ×4 at 0.5688 0.7523 0.7524
Al ×4 at 0.0662 0.5019 0.8157
Cl ×4 at 0.2677 0.3281 0.9412
Cl ×4 at 0.1730 0.5443 0.6857
Cl ×4 at 0.6998 0.4608 0.6860
Cl ×4 at 0.8817 0.1741 0.5564
Volume 166.0 Å³ per formula unit, formation energy -1207 kJ/mol

---

### CsSbOF4
Space group Cmce (No. 64), 168 atoms in the conventional cell
Cell: a = 14.024 Å, b = 10.745 Å, c = 20.455 Å
Cs ×8 at 0.5000 0.6710 0.3906
Cs ×8 at 0.7500 0.5567 0.2500
Cs ×8 at 0.6994 0.5000 0.0000
Sb ×16 at 0.6258 0.6922 0.6160
Sb ×8 at 0.5000 0.4696 0.8527
O ×16 at 0.3972 0.8677 0.6167
O ×8 at 0.5000 0.6356 0.6365
F ×16 at 0.9073 0.4137 0.3251
F ×16 at 0.6063 0.8214 0.0241
F ×8 at 0.5000 0.1001 0.2672
F ×16 at 0.7456 0.2705 0.0940
F ×16 at 0.3367 0.4793 0.3850
F ×16 at 0.6636 0.6928 0.7048
F ×8 at 0.5000 0.9432 0.4343
Volume 128.4 Å³ per formula unit, formation energy -1750 kJ/mol

---

### Ba2Mn2F11
Space group P3_2 (No. 145), 45 atoms in the conventional cell
Cell: a = 7.434 Å, c = 13.514 Å
Ba ×3 at 0.1867 0.4842 0.6525
Ba ×3 at 0.8082 0.7455 0.8102
Mn ×3 at 0.2012 0.2645 0.8938
Mn ×3 at 0.4956 0.1085 0.7324
F ×3 at 0.4360 0.2942 0.9813
F ×3 at 0.0274 0.0217 0.9572
F ×3 at 0.8129 0.8199 0.4614
F ×3 at 0.1072 0.6177 0.1571
F ×3 at 0.5605 0.9106 0.1447
F ×3 at 0.7790 0.7087 0.1512
F ×3 at 0.1318 0.4135 0.9895
F ×3 at 0.5791 0.6865 0.9893
F ×3 at 0.8329 0.5670 0.9882
F ×3 at 0.6671 0.3421 0.4638
F ×3 at 0.5485 0.9474 0.8136
Volume 215.6 Å³ per formula unit, formation energy -4676 kJ/mol

---

### Zr2O
Space group Pn-3m (No. 224), 6 atoms in the conventional cell, origin choice 2
Cell: a = 4.814 Å
Zr ×4 at 0.0000 0.0000 0.5000
O ×2 at 0.7500 0.7500 0.7500
Volume 55.8 Å³ per formula unit, formation energy -501 kJ/mol
Same arrangement of atoms: Ti2H, Ag2O, Pb2O

---

### CeTe
Space group Fm-3m (No. 225), 8 atoms in the conventional cell
Cell: a = 6.333 Å
Ce ×4 at 0.0000 0.5000 0.5000
Te ×4 at 0.5000 0.5000 0.5000
Volume 63.5 Å³ per formula unit, formation energy -330 kJ/mol
Same arrangement of atoms: ScBi, ZrC, TbBi, FeH

---

### Tb3AlC
Space group Pm-3m (No. 221), 5 atoms in the conventional cell
Cell: a = 4.881 Å
Tb ×3 at 0.5000 0.5000 0.0000
Al ×1 at 0.0000 0.0000 0.0000
C ×1 at 0.5000 0.5000 0.5000
Volume 116.3 Å³ per formula unit, formation energy -226 kJ/mol
Same arrangement of atoms: ZnMn3N, Gd3InN, Cu3PdN

---

### BaCaCrF7
Space group P2_1/c (No. 14), 40 atoms in the conventional cell
Cell: a = 5.492 Å, b = 10.806 Å, c = 9.418 Å, β = 91.87 °
Ba ×4 at 0.7313 0.3475 0.4802
Ca ×4 at 0.2844 0.4234 0.1385
Cr ×4 at 0.8091 0.6545 0.1997
F ×4 at 0.9070 0.3951 0.8986
F ×4 at 0.6487 0.9821 0.6094
F ×4 at 0.5271 0.7323 0.2749
F ×4 at 0.0998 0.4424 0.6412
F ×4 at 0.7281 0.7618 0.5279
F ×4 at 0.9987 0.7909 0.2725
F ×4 at 0.6074 0.9745 0.1437
Volume 139.6 Å³ per formula unit, formation energy -3612 kJ/mol